Relaxed crystal structure (computed, ±0.7 kcal/mol per atom)

Sr2PrSnO6
Space group Fm-3m (No. 225), 40 atoms in the conventional cell
Cell: a = 8.383 Å
Sr ×8 at 0.2500 0.7500 0.2500; neighbours 12 O at 2.96 Å
Pr ×4 at 0.5000 0.5000 0.5000; neighbours 6 O at 2.16 Å
Sn ×4 at 0.0000 0.0000 0.0000; neighbours 6 O at 2.03 Å
O ×24 at 0.2581 0.5000 0.0000; neighbours 1 Sn at 2.03 Å, 1 Pr at 2.16 Å, 4 Sr at 2.96 Å
Volume 147.3 Å³ per formula unit, formation energy -659 kcal/mol
Same arrangement of atoms: Cs2AgBiI6, Cs2KInCl6, Cs2AuAsBr6, Ba2ErUO6